Relaxed crystal structures (computed, ±0.05 eV per atom)

### TeI
Space group C2/m (No. 12), 16 atoms in the conventional cell
Cell: a = 15.248 Å, b = 4.143 Å, c = 11.899 Å, β = 128.15 °
Te ×4 at 0.1951 0.5000 0.8146; neighbours 2 I at 3.10 Å
Te ×4 at 0.0724 0.0000 0.8348; neighbours 1 I at 2.74 Å
I ×4 at 0.6532 0.0000 0.1848; neighbours 2 Te at 3.10 Å
I ×4 at 0.1105 0.0000 0.4483; neighbours 1 Te at 2.74 Å
Volume 73.9 Å³ per formula unit, formation energy -0.14 eV per formula unit

### Cs2LiI3
Space group Cmc2_1 (No. 36), 24 atoms in the conventional cell
Cell: a = 4.672 Å, b = 25.636 Å, c = 8.558 Å
Cs ×4 at 0.5000 0.6755 0.5106; neighbours 8 I at 3.78–4.48 Å
Cs ×4 at 0.5000 0.5052 0.0143; neighbours 8 I at 3.82–3.94 Å
Li ×4 at 0.5000 0.8501 0.5168; neighbours 4 I at 2.73–2.78 Å
I ×4 at 0.0000 0.5858 0.2715; neighbours 1 Li at 2.73 Å, 6 Cs at 3.82–3.90 Å
I ×4 at 0.5000 0.7087 0.0250; neighbours 2 Li at 2.78 Å, 4 Cs at 3.78–4.48 Å
I ×4 at 0.0000 0.5877 0.7585; neighbours 1 Li at 2.73 Å, 6 Cs at 3.84–3.94 Å
Volume 256.3 Å³ per formula unit, formation energy -10.04 eV per formula unit

### Li2VP2O7
Space group P-1 (No. 2), 24 atoms in the conventional cell
Cell: a = 5.087 Å, b = 6.765 Å, c = 7.929 Å, α = 71.35 °, β = 82.53 °, γ = 84.24 °
Li ×2 at 0.1997 0.7682 0.5612; neighbours 4 O at 1.97–2.01 Å
Li ×2 at 0.2627 0.7950 0.9594; neighbours 4 O at 1.87–2.19 Å
V ×2 at 0.2367 0.2264 0.7278; neighbours 6 O at 2.10–2.31 Å
P ×2 at 0.2201 0.0760 0.1893; neighbours 4 O at 1.50–1.62 Å
P ×2 at 0.3029 0.4425 0.2893; neighbours 4 O at 1.51–1.63 Å
O ×2 at 0.0743 0.9140 0.7425; neighbours 1 P at 1.53 Å, 2 Li at 1.98–2.00 Å, 1 V at 2.31 Å
O ×2 at 0.1538 0.3145 0.4604; neighbours 1 P at 1.51 Å, 1 Li at 1.98 Å, 1 V at 2.10 Å
O ×2 at 0.1364 0.6305 0.1885; neighbours 1 P at 1.51 Å, 1 Li at 1.87 Å, 1 V at 2.17 Å
O ×2 at 0.3495 0.2950 0.1593; neighbours 2 P at 1.62 Å, 1 Li at 2.19 Å
O ×2 at 0.2539 0.0633 0.0019; neighbours 1 P at 1.50 Å, 1 Li at 1.94 Å, 1 V at 2.11 Å
O ×2 at 0.3775 0.9133 0.3243; neighbours 1 P at 1.51 Å, 1 Li at 1.97 Å, 1 V at 2.14 Å
O ×2 at 0.4183 0.5141 0.6920; neighbours 1 P at 1.51 Å, 1 Li at 2.01 Å, 1 V at 2.16 Å
Volume 127.9 Å³ per formula unit, formation energy -30.80 eV per formula unit

### Pm3Al
Space group P6_3/mmc (No. 194), 8 atoms in the conventional cell
Cell: a = 6.851 Å, c = 5.380 Å
Pm ×6 at 0.3521 0.1761 0.7500; neighbours 14 Pm at 3.23–4.97 Å, 4 Al at 3.27–3.43 Å
Al ×2 at 0.6667 0.3333 0.2500; neighbours 12 Pm at 3.27–3.43 Å
Volume 109.4 Å³ per formula unit, formation energy -0.96 eV per formula unit


Relaxed crystal structure (±0.05 eV/atom)

### K3Zn
Space group Pm-3m (No. 221), 4 atoms in the conventional cell
Cell: a = 5.825 Å
K ×3 at 0.0000 0.5000 0.0000
Zn ×1 at 0.5000 0.5000 0.5000
Volume 197.6 Å³ per formula unit, formation energy 0.194 eV/atom